Relaxed crystal structure (computed, machine-learned potential, ±0.05 eV per atom)

SmDyC4
Space group C2/m (No. 12), 12 atoms in the conventional cell
Cell: a = 7.267 Å, b = 3.690 Å, c = 7.232 Å, β = 118.68 °
Sm ×2 at 0.5000 0.5000 0.0000; neighbours 10 C at 2.51–2.72 Å, 6 Sm at 3.69–4.08 Å, 6 Dy at 3.70–4.06 Å
Dy ×2 at 0.5000 0.0000 0.5000; neighbours 10 C at 2.44–2.68 Å, 6 Dy at 3.69–4.08 Å, 6 Sm at 3.70–4.06 Å
C ×4 at 0.6956 0.5000 0.7939; neighbours 1 C at 1.29 Å, 3 Sm at 2.51–2.71 Å, 2 Dy at 2.65 Å
C ×4 at 0.2000 0.5000 0.3091; neighbours 1 C at 1.29 Å, 3 Dy at 2.44–2.68 Å, 2 Sm at 2.72 Å
Volume 85.1 Å³ per formula unit, formation energy -2.04 eV per formula unit